## Relaxed crystal structures (computed, machine-learned potential, ±0.05 eV/atom)

### MgRh6P4
Space group P-6m2 (No. 187), 11 atoms in the conventional cell
Cell: a = 7.002 Å, c = 3.505 Å
Mg ×1 at 0.0000 0.0000 0.5000
P ×3 at 0.8130 0.1870 0.0000
P ×1 at 0.3333 0.6667 0.5000
Rh ×3 at 0.1925 0.8075 0.0000
Rh ×3 at 0.5341 0.0683 0.5000
Volume 148.8 Å³ per formula unit, formation energy −0.758 eV/atom

### Rb2LiCoF6
Space group Fm-3m (No. 225), 40 atoms in the conventional cell
Cell: a = 8.121 Å
Rb ×8 at 0.2500 0.2500 0.7500
Li ×4 at 0.0000 0.0000 0.0000
Co ×4 at 0.5000 0.0000 0.0000
F ×24 at 0.5000 0.5000 0.7375
Volume 133.9 Å³ per formula unit, formation energy −2.751 eV/atom

* * *

## Relaxed crystal structures (±1.2 kcal/mol per atom)

Bi2O5
Space group Cmcm (No. 63), 28 atoms in the conventional cell
Cell: a = 4.148 Å, b = 10.567 Å, c = 10.010 Å
Bi ×8 at 0.0000 0.3642 0.5647; neighbours 6 O at 2.05–2.16 Å
O ×4 at 0.0000 0.2821 0.7500; neighbours 2 Bi at 2.05 Å
O ×8 at 0.5000 0.0508 0.6235; neighbours 2 Bi at 2.06–2.09 Å
O ×8 at 0.5000 0.3165 0.5366; neighbours 3 Bi at 2.15 Å
Volume 109.7 Å³ per formula unit, formation energy -94 kcal/mol

B5N2H11
Space group C2/c (No. 15), 144 atoms in the conventional cell
Cell: a = 11.513 Å, b = 9.932 Å, c = 9.499 Å, β = 98.33 °
B ×8 at 0.8933 0.6683 0.8635; neighbours 2 H at 1.19–1.32 Å, 4 B at 1.74–1.87 Å
B ×8 at 0.9844 0.8084 0.8409; neighbours 1 H at 1.19 Å, 5 B at 1.75–1.81 Å
B ×8 at 0.0530 0.6665 0.9293; neighbours 2 H at 1.19–1.32 Å, 4 B at 1.75–1.85 Å
B ×8 at 0.1195 0.7504 0.8001; neighbours 1 H at 1.20 Å, 5 B at 1.73–1.76 Å
B ×8 at 0.1426 0.5785 0.8107; neighbours 1 H at 1.19 Å, 1 N at 1.58 Å, 3 B at 1.73–1.87 Å
H ×8 at 0.9711 0.5733 0.9037; neighbours 2 B at 1.32 Å
H ×8 at 0.9081 0.2730 0.7110; neighbours 1 N at 1.02 Å
H ×8 at 0.2912 0.4490 0.8825; neighbours 1 N at 1.02 Å
H ×8 at 0.8239 0.6770 0.9452; neighbours 1 B at 1.19 Å
H ×8 at 0.0871 0.6721 0.0536; neighbours 1 B at 1.19 Å
H ×8 at 0.3339 0.5875 0.8093; neighbours 1 N at 1.04 Å
H ×8 at 0.7093 0.3092 0.8383; neighbours 1 B at 1.20 Å
H ×8 at 0.9778 0.9136 0.8995; neighbours 1 B at 1.19 Å
H ×8 at 0.9471 0.8444 0.1093; neighbours 1 N at 1.01 Å
H ×8 at 0.0888 0.5234 0.2855; neighbours 1 B at 1.19 Å
H ×8 at 0.2973 0.4092 0.4710; neighbours 1 N at 1.02 Å
N ×8 at 0.2747 0.5494 0.8726; neighbours 3 H at 1.02–1.04 Å, 1 B at 1.58 Å
N ×8 at 0.9409 0.1779 0.7122; neighbours 2 H at 1.01 Å, 1 N at 1.44 Å
Volume 134.3 Å³ per formula unit, formation energy -68 kcal/mol